## Relaxed crystal structures (computed, ±0.05 eV per atom)

### PtH18C6PS3BrF6
Space group P2_1/c (No. 14), 144 atoms in the conventional cell
Cell: a = 8.473 Å, b = 23.308 Å, c = 8.178 Å, β = 106.07 °
P ×4 at 0.9386 0.6655 0.0073
H ×4 at 0.3214 0.5174 0.0190
H ×4 at 0.1544 0.4708 0.0154
H ×4 at 0.1353 0.5471 0.0445
H ×4 at 0.4382 0.5665 0.8138
H ×4 at 0.4839 0.6398 0.7850
H ×4 at 0.3088 0.6214 0.8580
H ×4 at 0.1333 0.4812 0.4804
H ×4 at 0.0288 0.5282 0.3108
H ×4 at 0.0450 0.4530 0.2725
H ×4 at 0.1011 0.6804 0.4066
H ×4 at 0.1211 0.6851 0.6299
H ×4 at 0.2876 0.7057 0.5495
H ×4 at 0.8234 0.6316 0.6142
H ×4 at 0.8022 0.6477 0.3939
H ×4 at 0.8319 0.7041 0.5496
H ×4 at 0.3807 0.7195 0.2528
H ×4 at 0.5788 0.7535 0.3231
H ×4 at 0.5529 0.6908 0.1927
Pt ×4 at 0.4258 0.5848 0.3961
C ×4 at 0.2166 0.5102 0.0683
C ×4 at 0.3862 0.6088 0.7777
C ×4 at 0.1049 0.4901 0.3449
C ×4 at 0.1846 0.6764 0.5335
C ×4 at 0.7790 0.6621 0.5114
C ×4 at 0.5131 0.7130 0.2914
S ×4 at 0.2965 0.4992 0.2940
S ×4 at 0.2553 0.6034 0.5633
S ×4 at 0.5621 0.6699 0.4813
Br ×4 at 0.6112 0.5599 0.2255
F ×4 at 0.9835 0.6141 0.1447
F ×4 at 0.0533 0.6358 0.9023
F ×4 at 0.8954 0.7162 0.8707
F ×4 at 0.8239 0.6940 0.1109
F ×4 at 0.0941 0.7010 0.1175
F ×4 at 0.7851 0.6288 0.8964
Volume 388.0 Å³ per formula unit, formation energy −27.08 eV per formula unit

### Tl2OsCBr2OF3
Space group P2_1/c (No. 14), 80 atoms in the conventional cell
Cell: a = 11.029 Å, b = 11.592 Å, c = 17.487 Å, β = 128.20 °
Tl ×4 at 0.5025 0.9401 0.1306
Tl ×4 at 0.4873 0.8315 0.4367
Tl ×4 at 0.0093 0.4516 0.8564
Tl ×4 at 0.2111 0.1598 0.2360
Os ×4 at 0.1808 0.1043 0.8918
Os ×4 at 0.6408 0.1033 0.4045
C ×4 at 0.1785 0.6860 0.0290
C ×4 at 0.1571 0.4091 0.4864
Br ×4 at 0.9009 0.3825 0.2619
Br ×4 at 0.7626 0.9339 0.3925
Br ×4 at 0.5550 0.3070 0.7511
Br ×4 at 0.8140 0.1072 0.1218
O ×4 at 0.1440 0.0768 0.0463
O ×4 at 0.9353 0.2630 0.0095
F ×4 at 0.2117 0.3856 0.2872
F ×4 at 0.5625 0.5147 0.1708
F ×4 at 0.5906 0.8956 0.0176
F ×4 at 0.2002 0.2246 0.3939
F ×4 at 0.3263 0.9691 0.4805
F ×4 at 0.5147 0.2185 0.4117
Volume 219.6 Å³ per formula unit, formation energy −12.10 eV per formula unit

### C4TeBr2F6
Space group P-1 (No. 2), 52 atoms in the conventional cell
Cell: a = 9.044 Å, b = 10.524 Å, c = 10.773 Å, α = 63.09 °, β = 88.30 °, γ = 89.02 °
Te ×2 at 0.9230 0.1040 0.6323
Te ×2 at 0.2138 0.3379 0.2054
C ×2 at 0.6677 0.1115 0.8263
C ×2 at 0.6566 0.5113 0.6374
C ×2 at 0.6405 0.5346 0.7486
C ×2 at 0.4803 0.7957 0.7973
C ×2 at 0.1469 0.2224 0.7592
C ×2 at 0.9909 0.7665 0.2846
C ×2 at 0.3894 0.2444 0.1419
C ×2 at 0.7057 0.1179 0.7033
Br ×2 at 0.0244 0.1292 0.1247
Br ×2 at 0.2063 0.5371 0.9552
Br ×2 at 0.1329 0.6625 0.5929
Br ×2 at 0.2491 0.1107 0.4685
F ×2 at 0.4011 0.8638 0.3865
F ×2 at 0.5312 0.1217 0.8635
F ×2 at 0.7548 0.5745 0.5379
F ×2 at 0.4407 0.7792 0.6905
F ×2 at 0.9232 0.3394 0.7129
F ×2 at 0.2391 0.9035 0.0781
F ×2 at 0.5750 0.4221 0.6163
F ×2 at 0.3647 0.2239 0.0309
F ×2 at 0.3782 0.8569 0.8396
F ×2 at 0.4654 0.5354 0.1573
F ×2 at 0.7952 0.6900 0.2014
F ×2 at 0.7616 0.8777 0.2329
Volume 228.5 Å³ per formula unit, formation energy −9.96 eV per formula unit